# Relaxed crystal structures (computed, ±0.07 eV/atom)

CoCu2GeSe4
Space group I-4 (No. 82), 16 atoms in the conventional cell
Cell: a = 5.553 Å, c = 11.024 Å
Co ×2 at 0.5000 0.5000 0.0000; neighbours 4 Se at 2.40 Å
Cu ×2 at 0.5000 0.5000 0.5000; neighbours 4 Se at 2.39 Å
Cu ×2 at 0.5000 0.0000 0.2500; neighbours 4 Se at 2.42 Å
Ge ×2 at 0.0000 0.5000 0.2500; neighbours 4 Se at 2.38 Å
Se ×8 at 0.7538 0.2526 0.1250; neighbours 1 Ge at 2.38 Å, 2 Cu at 2.39–2.42 Å, 1 Co at 2.40 Å
Volume 169.9 Å³ per formula unit, formation energy -0.365 eV/atom

---

UCoCuGe2
Space group I-4m2 (No. 119), 10 atoms in the conventional cell
Cell: a = 4.019 Å, c = 10.027 Å
U ×2 at 0.0000 0.5000 0.7500; neighbours 10 Ge at 3.10–3.78 Å, 4 Cu at 3.21 Å, 4 Co at 3.21 Å, 4 U at 4.02 Å
Co ×2 at 0.0000 0.0000 0.5000; neighbours 4 Ge at 2.38 Å, 4 Cu at 2.84 Å, 4 U at 3.21 Å
Cu ×2 at 0.5000 0.5000 0.5000; neighbours 4 Ge at 2.38 Å, 4 Co at 2.84 Å, 4 U at 3.21 Å
Ge ×4 at 0.0000 0.5000 0.3732; neighbours 2 Cu at 2.38 Å, 2 Co at 2.38 Å, 1 Ge at 2.47 Å, 5 U at 3.10–3.78 Å
Volume 81.0 Å³ per formula unit, formation energy -0.402 eV/atom

---

U2Co3CuGe4
Space group P-4m2 (No. 115), 10 atoms in the conventional cell
Cell: a = 4.009 Å, c = 9.917 Å
U ×2 at 0.0000 0.5000 0.7442; neighbours 10 Ge at 3.08–3.81 Å, 6 Co at 3.14–3.23 Å, 2 Cu at 3.23 Å, 4 U at 4.01 Å
Co ×1 at 0.5000 0.5000 0.5000; neighbours 4 Ge at 2.34 Å, 4 Co at 2.83 Å, 4 U at 3.14 Å
Co ×1 at 0.5000 0.5000 0.0000; neighbours 4 Ge at 2.37 Å, 4 Cu at 2.83 Å, 4 U at 3.23 Å
Co ×1 at 0.0000 0.0000 0.5000; neighbours 4 Ge at 2.34 Å, 4 Co at 2.83 Å, 4 U at 3.14 Å
Cu ×1 at 0.0000 0.0000 0.0000; neighbours 4 Ge at 2.37 Å, 4 Co at 2.83 Å, 4 U at 3.23 Å
Ge ×2 at 0.5000 0.0000 0.8719; neighbours 2 Co at 2.37 Å, 2 Cu at 2.37 Å, 1 Ge at 2.48 Å, 5 U at 3.10–3.81 Å
Ge ×2 at 0.0000 0.5000 0.3780; neighbours 4 Co at 2.34 Å, 1 Ge at 2.48 Å, 5 U at 3.08–3.63 Å
Volume 159.4 Å³ per formula unit, formation energy -0.456 eV/atom

# Relaxed crystal structures (±1.2 kcal/mol per atom)

Co3CuH56S4O44
Space group P-1 (No. 2), 108 atoms in the conventional cell
Cell: a = 6.451 Å, b = 10.790 Å, c = 13.806 Å, α = 105.54 °, β = 90.34 °, γ = 90.87 °
Co ×1 at 0.5000 0.5000 0.0000; neighbours 6 O at 2.06–2.12 Å
Co ×1 at 0.0000 0.0000 0.0000; neighbours 6 O at 2.06–2.12 Å
Co ×1 at 0.0000 0.5000 0.5000; neighbours 6 O at 2.06–2.16 Å
Cu ×1 at 0.5000 0.0000 0.5000; neighbours 6 O at 1.96–2.39 Å
H ×2 at 0.9970 0.3003 0.5762; neighbours 1 O at 0.97 Å
H ×2 at 0.5182 0.1886 0.4209; neighbours 1 O at 0.98 Å
H ×2 at 0.6321 0.5743 0.3537; neighbours 1 O at 0.97 Å
H ×2 at 0.1138 0.9422 0.6516; neighbours 1 O at 0.98 Å
H ×2 at 0.3057 0.2943 0.8863; neighbours 1 O at 0.97 Å
H ×2 at 0.8181 0.2077 0.1130; neighbours 1 O at 0.98 Å
H ×2 at 0.9205 0.4620 0.2983; neighbours 1 O at 0.98 Å
H ×2 at 0.4025 0.0434 0.7145; neighbours 1 O at 0.97 Å
H ×2 at 0.2752 0.4648 0.1538; neighbours 1 O at 0.97 Å
H ×2 at 0.7722 0.0326 0.8470; neighbours 1 O at 0.98 Å
H ×2 at 0.4558 0.3635 0.1299; neighbours 1 O at 0.98 Å
H ×2 at 0.9508 0.1386 0.8714; neighbours 1 O at 0.98 Å
H ×2 at 0.5351 0.2936 0.8477; neighbours 1 O at 0.97 Å
H ×2 at 0.0482 0.2078 0.1517; neighbours 1 O at 0.97 Å
H ×2 at 0.7660 0.3683 0.3348; neighbours 1 O at 0.98 Å
H ×2 at 0.2541 0.1375 0.6773; neighbours 1 O at 0.98 Å
H ×2 at 0.2671 0.3625 0.3695; neighbours 1 O at 0.97 Å
H ×2 at 0.7491 0.1385 0.6309; neighbours 1 O at 0.97 Å
H ×2 at 0.3572 0.5025 0.4107; neighbours 1 O at 0.98 Å
H ×2 at 0.8374 0.9988 0.5929; neighbours 1 O at 0.99 Å
H ×2 at 0.8746 0.4657 0.0870; neighbours 1 O at 0.97 Å
H ×2 at 0.3762 0.0315 0.9144; neighbours 1 O at 0.97 Å
H ×2 at 0.4367 0.6354 0.3160; neighbours 1 O at 0.97 Å
H ×2 at 0.9236 0.8707 0.6869; neighbours 1 O at 0.97 Å
H ×2 at 0.8807 0.3795 0.9763; neighbours 1 O at 0.97 Å
H ×2 at 0.3860 0.1229 0.0233; neighbours 1 O at 0.97 Å
H ×2 at 0.9615 0.2423 0.4617; neighbours 1 O at 0.98 Å
H ×2 at 0.4651 0.2479 0.5336; neighbours 1 O at 0.98 Å
S ×2 at 0.0413 0.6717 0.2255; neighbours 4 O at 1.47–1.48 Å
S ×2 at 0.5291 0.8245 0.7750; neighbours 4 O at 1.47–1.48 Å
O ×2 at 0.9363 0.3192 0.5170; neighbours 2 H at 0.97 Å, 1 Co at 2.06 Å
O ×2 at 0.4463 0.1699 0.4775; neighbours 2 H at 0.98 Å, 1 Cu at 1.98 Å
O ×2 at 0.9015 0.7242 0.3093; neighbours 1 S at 1.47 Å
O ×2 at 0.3871 0.7733 0.6896; neighbours 1 S at 1.47 Å
O ×2 at 0.2725 0.4357 0.4286; neighbours 2 H at 0.97 Å, 1 Co at 2.06 Å
O ×2 at 0.7591 0.0654 0.5720; neighbours 2 H at 0.97 Å, 1 Cu at 1.96 Å
O ×2 at 0.2551 0.7210 0.2520; neighbours 1 S at 1.48 Å
O ×2 at 0.7409 0.7771 0.7492; neighbours 1 S at 1.48 Å
O ×2 at 0.4154 0.4497 0.1279; neighbours 2 H at 0.97 Å, 1 Co at 2.06 Å
O ×2 at 0.9139 0.0509 0.8724; neighbours 2 H at 0.98 Å, 1 Co at 2.06 Å
O ×2 at 0.4503 0.3103 0.9076; neighbours 2 H at 0.97 Å, 1 Co at 2.12 Å
O ×2 at 0.9610 0.1899 0.0918; neighbours 2 H at 0.97 Å, 1 Co at 2.12 Å
O ×2 at 0.8428 0.4503 0.3557; neighbours 2 H at 0.98 Å, 1 Co at 2.16 Å
O ×2 at 0.3236 0.0550 0.6573; neighbours 2 H at 0.97 Å, 1 Cu at 2.39 Å
O ×2 at 0.7934 0.4360 0.0255; neighbours 2 H at 0.97 Å, 1 Co at 2.08 Å
O ×2 at 0.2969 0.0629 0.9754; neighbours 2 H at 0.97 Å, 1 Co at 2.08 Å
O ×2 at 0.5004 0.6153 0.3737; neighbours 2 H at 0.97 Å
O ×2 at 0.9847 0.8940 0.6300; neighbours 2 H at 0.97 Å
O ×2 at 0.0369 0.5292 0.2020; neighbours 1 S at 1.48 Å
O ×2 at 0.5309 0.9672 0.8011; neighbours 1 S at 1.48 Å
O ×2 at 0.9720 0.7094 0.1352; neighbours 1 S at 1.48 Å
O ×2 at 0.4580 0.7838 0.8637; neighbours 1 S at 1.48 Å
Volume 925.6 Å³ per formula unit, formation energy -3041 kcal/mol

Hf2CoCuSn2
Space group P3m1 (No. 156), 6 atoms in the conventional cell
Cell: a = 4.318 Å, c = 6.660 Å
Hf ×1 at 0.0000 0.0000 0.4984; neighbours 3 Cu at 2.75 Å, 6 Sn at 2.95–3.08 Å, 8 Hf at 3.21–4.32 Å, 3 Co at 3.34 Å
Hf ×1 at 0.0000 0.0000 0.9806; neighbours 3 Co at 2.68 Å, 6 Sn at 2.98 Å, 8 Hf at 3.21–4.32 Å, 3 Cu at 3.38 Å
Co ×1 at 0.3333 0.6667 0.8327; neighbours 4 Sn at 2.58–2.62 Å, 6 Hf at 2.68–3.34 Å
Cu ×1 at 0.6667 0.3333 0.3241; neighbours 4 Sn at 2.58–2.73 Å, 6 Hf at 2.75–3.38 Å
Sn ×1 at 0.3333 0.6667 0.2262; neighbours 3 Cu at 2.58 Å, 1 Co at 2.62 Å, 6 Hf at 2.98–3.08 Å
Sn ×1 at 0.6667 0.3333 0.7340; neighbours 3 Co at 2.58 Å, 1 Cu at 2.73 Å, 6 Hf at 2.95–2.99 Å
Volume 107.5 Å³ per formula unit, formation energy -69 kcal/mol

HoCo3Cu2
Space group P6/mmm (No. 191), 6 atoms in the conventional cell
Cell: a = 4.861 Å, c = 4.102 Å
Ho ×1 at 0.0000 0.0000 0.0000; neighbours 6 Cu at 2.81 Å, 12 Co at 3.18 Å, 2 Ho at 4.10 Å
Co ×3 at 0.5000 0.0000 0.5000; neighbours 4 Co at 2.43 Å, 4 Cu at 2.49 Å, 4 Ho at 3.18 Å
Cu ×2 at 0.3333 0.6667 0.0000; neighbours 6 Co at 2.49 Å, 3 Ho at 2.81 Å, 3 Cu at 2.81 Å
Volume 83.9 Å³ per formula unit, formation energy -14 kcal/mol

HoCo4Cu
Space group P-6m2 (No. 187), 6 atoms in the conventional cell
Cell: a = 4.885 Å, c = 4.011 Å
Ho ×1 at 0.3333 0.6667 0.0000; neighbours 15 Co at 2.82–3.16 Å, 3 Cu at 2.82 Å, 2 Ho at 4.01 Å
Co ×1 at 0.0000 0.0000 0.0000; neighbours 6 Co at 2.45 Å, 3 Ho at 2.82 Å, 3 Cu at 2.82 Å
Co ×3 at 0.3316 0.1658 0.5000; neighbours 6 Co at 2.43–2.46 Å, 2 Cu at 2.46 Å, 4 Ho at 3.16 Å
Cu ×1 at 0.6667 0.3333 0.0000; neighbours 9 Co at 2.46–2.82 Å, 3 Ho at 2.82 Å
Volume 82.9 Å³ per formula unit, formation energy -13 kcal/mol

KCoCuS2
Space group I-4m2 (No. 119), 10 atoms in the conventional cell
Cell: a = 3.876 Å, c = 13.023 Å
K ×2 at 0.5000 0.0000 0.2500; neighbours 8 S at 3.33 Å
Co ×2 at 0.5000 0.5000 0.5000; neighbours 4 S at 2.37 Å
Cu ×2 at 0.0000 0.0000 0.5000; neighbours 4 S at 2.37 Å
S ×4 at 0.0000 0.5000 0.3958; neighbours 2 Co at 2.37 Å, 2 Cu at 2.37 Å, 4 K at 3.33 Å
Volume 97.8 Å³ per formula unit, formation energy -86 kcal/mol

LaCoCu12
Space group Fm-3c (No. 226), 112 atoms in the conventional cell
Cell: a = 11.486 Å
La ×8 at 0.2500 0.2500 0.2500; neighbours 24 Cu at 3.35 Å
Co ×8 at 0.0000 0.0000 0.5000; neighbours 12 Cu at 2.46 Å
Cu ×96 at 0.1168 0.0000 0.3207; neighbours 9 Cu at 2.45–2.68 Å, 1 Co at 2.46 Å, 2 La at 3.35 Å
Volume 189.4 Å³ per formula unit, formation energy -15 kcal/mol

Co2CuLa3O9
Space group C2/c (No. 15), 60 atoms in the conventional cell
Cell: a = 9.170 Å, b = 5.503 Å, c = 13.298 Å, β = 90.19 °
La ×8 at 0.6647 0.0083 0.5794; neighbours 12 O at 2.41–3.12 Å
La ×4 at 0.5000 0.4798 0.2500; neighbours 12 O at 2.40–3.10 Å
Co ×8 at 0.6674 0.0155 0.8304; neighbours 6 O at 1.85–1.96 Å
Cu ×4 at 0.5000 0.5000 0.5000; neighbours 6 O at 1.95–2.11 Å
O ×8 at 0.8346 0.0501 0.4097; neighbours 1 Co at 1.89 Å, 1 Cu at 1.95 Å, 4 La at 2.43–3.08 Å
O ×4 at 0.5000 0.0838 0.7500; neighbours 2 Co at 1.90 Å, 4 La at 2.40–3.10 Å
O ×8 at 0.6020 0.7652 0.4311; neighbours 1 Co at 1.90 Å, 1 Cu at 1.96 Å, 4 La at 2.45–3.02 Å
O ×8 at 0.2667 0.7945 0.7699; neighbours 2 Co at 1.90–1.96 Å, 4 La at 2.41–3.12 Å
O ×8 at 0.4238 0.2364 0.1026; neighbours 1 Co at 1.85 Å, 1 Cu at 2.11 Å, 4 La at 2.47–2.84 Å
Volume 167.8 Å³ per formula unit, formation energy -849 kcal/mol

Co7CuLa4Sm4O24
Space group P1 (No. 1), 40 atoms in the conventional cell
Cell: a = 7.552 Å, b = 7.567 Å, c = 7.571 Å, α = 90.28 °, β = 90.03 °, γ = 90.10 °
La ×1 at 0.2497 0.2354 0.7711; neighbours 12 O at 2.37–3.16 Å
La ×1 at 0.2500 0.7289 0.7653; neighbours 12 O at 2.36–3.24 Å
La ×1 at 0.2510 0.7367 0.2704; neighbours 12 O at 2.35–3.25 Å
La ×1 at 0.7495 0.2684 0.2351; neighbours 12 O at 2.36–3.14 Å
Sm ×1 at 0.2510 0.2212 0.2692; neighbours 10 O at 2.32–3.05 Å
Sm ×1 at 0.7495 0.2691 0.7226; neighbours 12 O at 2.28–3.29 Å
Sm ×1 at 0.7491 0.7781 0.7310; neighbours 12 O at 2.33–3.22 Å
Sm ×1 at 0.7498 0.7699 0.2185; neighbours 12 O at 2.32–3.23 Å
Co ×1 at 0.9970 0.9994 0.5000; neighbours 6 O at 1.91–1.94 Å
Co ×1 at 0.9974 0.5016 0.4992; neighbours 6 O at 1.92–1.95 Å
Co ×1 at 0.9983 0.0013 0.9992; neighbours 6 O at 1.87–1.96 Å
Co ×1 at 0.9972 0.4995 0.0002; neighbours 6 O at 1.92–1.95 Å
Co ×1 at 0.5032 0.9994 0.5000; neighbours 6 O at 1.88–1.94 Å
Co ×1 at 0.5025 0.5016 0.4995; neighbours 6 O at 1.92–1.95 Å
Co ×1 at 0.5028 0.4995 0.0002; neighbours 6 O at 1.89–1.95 Å
Cu ×1 at 0.5011 0.0019 0.9982; neighbours 6 O at 1.95–2.01 Å
O ×1 at 0.2496 0.0347 0.5270; neighbours 2 Co at 1.94 Å, 3 La at 2.39–2.97 Å, 1 Sm at 2.41 Å
O ×1 at 0.2498 0.4652 0.4575; neighbours 2 Co at 1.95 Å, 1 Sm at 2.33 Å, 3 La at 2.50–3.06 Å
O ×1 at 0.2445 0.9670 0.9672; neighbours 1 Co at 1.89 Å, 1 Cu at 1.97 Å, 3 La at 2.36–2.89 Å, 1 Sm at 2.98 Å
O ×1 at 0.2493 0.5416 0.0272; neighbours 2 Co at 1.94 Å, 3 La at 2.35–3.01 Å, 1 Sm at 3.05 Å
O ×1 at 0.7506 0.9554 0.4634; neighbours 2 Co at 1.91 Å, 3 Sm at 2.32–3.07 Å, 1 La at 2.94 Å
O ×1 at 0.7500 0.5291 0.5494; neighbours 2 Co at 1.92 Å, 3 Sm at 2.33–3.11 Å, 1 La at 3.08 Å
O ×1 at 0.7555 0.0265 0.0381; neighbours 1 Co at 1.87 Å, 1 Cu at 1.95 Å, 1 La at 2.36 Å, 3 Sm at 2.38–3.02 Å
O ×1 at 0.7503 0.4497 0.9652; neighbours 2 Co at 1.92 Å, 3 Sm at 2.28–3.08 Å, 1 La at 2.47 Å
O ×1 at 0.9537 0.0369 0.7493; neighbours 2 Co at 1.94 Å, 2 Sm at 2.35–2.50 Å, 2 La at 2.70–3.24 Å
O ×1 at 0.0316 0.4601 0.7498; neighbours 2 Co at 1.94 Å, 2 La at 2.38–2.62 Å, 2 Sm at 2.58–3.22 Å
O ×1 at 0.0350 0.9673 0.2501; neighbours 2 Co at 1.93 Å, 2 La at 2.40–3.14 Å, 2 Sm at 2.52–2.63 Å
O ×1 at 0.9560 0.5439 0.2503; neighbours 2 Co at 1.94 Å, 1 Sm at 2.33 Å, 2 La at 2.60–2.67 Å
O ×1 at 0.5460 0.0363 0.7434; neighbours 1 Co at 1.89 Å, 1 Cu at 1.98 Å, 2 Sm at 2.34–2.49 Å, 2 La at 2.71–3.23 Å
O ×1 at 0.4691 0.4586 0.7493; neighbours 2 Co at 1.94 Å, 2 La at 2.37–2.64 Å, 2 Sm at 2.57–3.21 Å
O ×1 at 0.4680 0.9684 0.2557; neighbours 1 Co at 1.88 Å, 1 Cu at 1.98 Å, 2 La at 2.40–3.11 Å, 2 Sm at 2.52–2.62 Å
O ×1 at 0.5434 0.5453 0.2509; neighbours 2 Co at 1.94–1.95 Å, 1 Sm at 2.32 Å, 2 La at 2.61–2.65 Å
O ×1 at 0.9640 0.2501 0.4669; neighbours 2 Co at 1.93 Å, 2 La at 2.39–3.16 Å, 2 Sm at 2.53–2.64 Å
O ×1 at 0.0296 0.7505 0.5407; neighbours 2 Co at 1.92 Å, 2 La at 2.39–2.65 Å, 2 Sm at 2.57–3.23 Å
O ×1 at 0.0430 0.2512 0.0430; neighbours 2 Co at 1.94 Å, 2 Sm at 2.34–3.29 Å, 2 La at 2.59–2.65 Å
O ×1 at 0.9521 0.7490 0.9624; neighbours 2 Co at 1.94–1.96 Å, 2 Sm at 2.34–2.47 Å, 2 La at 2.70–3.25 Å
O ×1 at 0.5345 0.2508 0.4654; neighbours 2 Co at 1.93 Å, 2 La at 2.39–3.16 Å, 2 Sm at 2.54–2.61 Å
O ×1 at 0.4710 0.7500 0.5418; neighbours 2 Co at 1.92 Å, 2 La at 2.38–2.64 Å, 2 Sm at 2.55–3.23 Å
O ×1 at 0.4570 0.2580 0.0445; neighbours 1 Co at 1.89 Å, 1 Cu at 2.00 Å, 2 Sm at 2.32–3.29 Å, 2 La at 2.60–2.64 Å
O ×1 at 0.5469 0.7426 0.9620; neighbours 1 Co at 1.89 Å, 1 Cu at 2.01 Å, 2 Sm at 2.34–2.48 Å, 2 La at 2.69–3.23 Å
Volume 432.7 Å³ per formula unit, formation energy -2318 kcal/mol